Crystal structures of NaH2N (calculated, machine-learned potential, ±3 kJ/mol)

a) Fddd, 45.5 Å³ per formula unit, energy above the lowest 0.0 kJ/mol; a = 7.891 Å, b = 8.889 Å, c = 10.375 Å; origin choice 2
   Na (0.125, 0.125, 0.269): 4 N at 2.41–2.48 Å
   H (0.303, 0.665, 0.057): 1 N at 1.02 Å
   N (0.885, 0.125, 0.125): 2 H at 1.02 Å, 4 Na at 2.41–2.48 Å
b) Fddd, 45.9 Å³ per formula unit, energy above the lowest 0.0 kJ/mol; a = 7.983 Å, b = 8.877 Å, c = 10.361 Å; origin choice 2
   Na (0.625, 0.125, 0.981): 4 N at 2.41–2.48 Å
   H (0.944, 0.085, 0.057): 1 N at 1.02 Å
   N (0.113, 0.875, 0.375): 2 H at 1.02 Å, 4 Na at 2.41–2.48 Å

---

Crystal structures of NaH2PO4 (±1.2 kcal/mol)

1) P2_1/c, 82.6 Å³ per formula unit, energy above the lowest 0.0 kcal/mol
   Na: 6 to 7 O at 2.31–2.97 Å
   P: 4 O at 1.50–1.60 Å
   H: 1 O at 0.99 Å
   O: 0 to 1 H at 0.99 Å, 1 P at 1.50–1.60 Å, 1 to 3 Na at 2.31–2.97 Å

2) P-1, 90.3 Å³ per formula unit, energy above the lowest 4.9 kcal/mol
   Na: 5 to 6 O at 2.25–2.49 Å
   P: 4 O at 1.47–1.61 Å
   H: 1 O at 0.97 Å
   O: 0 to 2 P at 1.47–1.61 Å, 0 to 2 Na at 2.25–2.49 Å, 0 to 2 H at 0.97 Å

3) P2_1/c, 89.9 Å³ per formula unit, energy above the lowest 5.0 kcal/mol
   Na: 6 O at 2.27–2.63 Å
   P: 4 O at 1.47–1.61 Å
   H: 1 O at 0.97 Å
   O: 0 to 2 P at 1.47–1.61 Å, 0 to 2 Na at 2.27–2.63 Å, 0 to 2 H at 0.97 Å

---

Crystal structures of NaH2SO4

a) P2_12_12_1, 96.6 Å³ per formula unit, energy above the lowest 4.7 kcal/mol; a = 6.363 Å, b = 9.962 Å, c = 12.187 Å
   Na: 6 O at 2.27–2.83 Å
   H: 1 O at 0.97 Å
   S: 2 to 4 O at 1.44–1.50 Å
   O: 0 to 1 S at 1.44–1.50 Å, 0 to 2 Na at 2.27–2.83 Å, 0 to 2 H at 0.97 Å
b) Pnma, 89.0 Å³ per formula unit, energy above the lowest 0.0 kcal/mol; a = 6.384 Å, b = 10.625 Å, c = 10.490 Å
   Na: 6 O at 2.32–2.56 Å
   H: 1 O at 0.97 Å
   S: 3 O at 1.45 Å, 1 S at 2.14 Å
   O: 0 to 1 S at 1.45 Å, 0 to 2 Na at 2.32–2.56 Å, 0 to 2 H at 0.97 Å

---

Crystal structures of NaH4ClO6 (±7 meV/atom)

A) P-1, 131.1 Å³ per formula unit, relative energy 0 meV/atom; a = 6.074 Å, b = 6.926 Å, c = 7.447 Å, α = 64.3 °, β = 84.2 °, γ = 68.6 °
   Na: 6 O at 2.35–2.42 Å, 2 Cl at 3.42–3.49 Å
   H: 1 O at 0.96 Å
   Cl: 4 O at 1.43–1.45 Å, 2 Na at 3.42–3.49 Å
   O: 0 to 1 Cl at 1.43–1.45 Å, 0 to 2 Na at 2.35–2.42 Å, 0 to 2 H at 0.96 Å

B) Pbca, 129.9 Å³ per formula unit, relative energy 0 meV/atom; a = 7.671 Å, b = 13.676 Å, c = 9.902 Å
   Na: 6 O at 2.33–2.45 Å
   H: 1 O at 0.97 Å
   Cl: 4 O at 1.43–1.45 Å
   O: 0 to 1 Cl at 1.43–1.45 Å, 0 to 2 Na at 2.33–2.45 Å, 0 to 2 H at 0.97 Å